## Relaxed crystal structures (calculated, ±1.2 kcal/mol per atom)

Cs3Cr2I9
Space group R-3c (No. 167), 84 atoms in the conventional cell
Cell: a = 13.666 Å, c = 20.233 Å
Cs ×18 at 0.6606 0.6606 0.2500
Cr ×12 at 0.3333 0.6667 0.5035
I ×18 at 0.4908 0.8242 0.9167
I ×36 at 0.8352 0.8335 0.0921
Volume 545.4 Å³ per formula unit, formation energy -362 kcal/mol

CsLiCrO4
Space group P2_1/c (No. 14), 28 atoms in the conventional cell
Cell: a = 5.559 Å, b = 9.000 Å, c = 11.048 Å, β = 119.72 °
Cs ×4 at 0.9948 0.9961 0.2716
Li ×4 at 0.6713 0.6881 0.4077
Cr ×4 at 0.3278 0.7084 0.5701
O ×4 at 0.4213 0.2260 0.2813
O ×4 at 0.6151 0.2438 0.5579
O ×4 at 0.3223 0.5265 0.5788
O ×4 at 0.0245 0.7760 0.5368
Volume 120.0 Å³ per formula unit, formation energy -339 kcal/mol

CsMg6Cr
Space group Pm (No. 6), 8 atoms in the conventional cell
Cell: a = 5.377 Å, b = 5.003 Å, c = 9.751 Å, β = 97.23 °
Cs ×1 at 0.7993 0.0000 0.5413
Mg ×1 at 0.3903 0.0000 0.1864
Mg ×1 at 0.8469 0.0000 0.0446
Mg ×1 at 0.3036 0.0000 0.8637
Mg ×1 at 0.1544 0.5000 0.0099
Mg ×1 at 0.6274 0.5000 0.8651
Mg ×1 at 0.2032 0.5000 0.3161
Cr ×1 at 0.6751 0.5000 0.1730
Volume 260.2 Å³ per formula unit, formation energy 62 kcal/mol

CsMg14Cr
Space group P-6m2 (No. 187), 16 atoms in the conventional cell
Cell: a = 6.514 Å, c = 10.718 Å
Cs ×1 at 0.6667 0.3333 0.0000
Mg ×3 at 0.6755 0.8378 0.0000
Mg ×3 at 0.6576 0.8288 0.5000
Mg ×6 at 0.8348 0.1652 0.2759
Mg ×2 at 0.3333 0.6667 0.2401
Cr ×1 at 0.6667 0.3333 0.5000
Volume 393.9 Å³ per formula unit, formation energy 89 kcal/mol
Same arrangement of atoms: CsMg14Bi

Cs2Mn2Cr3O12
Space group P2_13 (No. 198), 76 atoms in the conventional cell
Cell: a = 10.616 Å
Cs ×4 at 0.5472 0.5472 0.5472
Cs ×4 at 0.3201 0.3201 0.3201
Mn ×4 at 0.8365 0.8365 0.8365
Mn ×4 at 0.1031 0.1031 0.1031
Cr ×12 at 0.5216 0.7083 0.8767
O ×12 at 0.5066 0.5598 0.8336
O ×12 at 0.7657 0.9897 0.9450
O ×12 at 0.5412 0.2983 0.7338
O ×12 at 0.6708 0.7433 0.8977
Volume 299.1 Å³ per formula unit, formation energy -870 kcal/mol
Same arrangement of atoms: Rb2Co2S3O12, Rb2Mn2S3O12, Cs2Ni2Mo3O12, Cs2Mg2Mo3O12

Cs3NdCr3O12
Space group C2/c (No. 15), 152 atoms in the conventional cell
Cell: a = 27.520 Å, b = 10.289 Å, c = 10.366 Å, β = 107.55 °
Cs ×4 at 0.5000 0.9099 0.2500
Cs ×8 at 0.9466 0.0762 0.8519
Cs ×8 at 0.8459 0.4512 0.7692
Cs ×4 at 0.7500 0.7500 0.5000
Nd ×8 at 0.8296 0.1324 0.4263
Cr ×8 at 0.5763 0.1951 0.4362
Cr ×8 at 0.7711 0.8979 0.1462
Cr ×8 at 0.8836 0.8192 0.6114
O ×8 at 0.8496 0.9109 0.4808
O ×8 at 0.8625 0.3447 0.4893
O ×8 at 0.8297 0.1539 0.6673
O ×8 at 0.9229 0.8573 0.0443
O ×8 at 0.7360 0.2124 0.6922
O ×8 at 0.7300 0.4671 0.7699
O ×8 at 0.9439 0.8507 0.6406
O ×8 at 0.6337 0.3546 0.7514
O ×8 at 0.5392 0.8786 0.0072
O ×8 at 0.6276 0.8338 0.4264
O ×8 at 0.7500 0.4292 0.5169
O ×8 at 0.5606 0.1598 0.2754
Volume 349.8 Å³ per formula unit, formation energy -984 kcal/mol